# Crystal structures (calculated, from a machine-learned potential, ±0.05 eV/atom)

### BeZnO2
Space group I-42d (No. 122), 16 atoms in the conventional cell
Cell: a = 4.247 Å, c = 7.914 Å
Be ×4 at 0.0000 0.0000 0.0000
Zn ×4 at 0.5000 0.5000 0.0000
O ×8 at 0.8113 0.2500 0.1250
Volume 35.7 Å³ per formula unit, formation energy -2.438 eV/atom

---

### Be3ZnO4
Space group I-42m (No. 121), 16 atoms in the conventional cell
Cell: a = 4.015 Å, c = 7.818 Å
Be ×2 at 0.5000 0.5000 0.5000
Be ×4 at 0.0000 0.5000 0.2500
Zn ×2 at 0.0000 0.0000 0.5000
O ×8 at 0.7209 0.7209 0.3631
Volume 63.0 Å³ per formula unit, formation energy -2.738 eV/atom

---

### Be2OsPt
Space group Fm-3m (No. 225), 16 atoms in the conventional cell
Cell: a = 5.592 Å
Be ×8 at 0.7500 0.7500 0.7500
Os ×4 at 0.0000 0.0000 0.0000
Pt ×4 at 0.0000 0.0000 0.5000
Volume 43.7 Å³ per formula unit, formation energy -0.318 eV/atom

---

### BeSc2Os
Space group Fm-3m (No. 225), 16 atoms in the conventional cell
Cell: a = 6.378 Å
Sc ×8 at 0.7500 0.7500 0.2500
Be ×4 at 0.5000 0.0000 0.5000
Os ×4 at 0.0000 0.0000 0.5000
Volume 64.9 Å³ per formula unit, formation energy -0.256 eV/atom

---

### Be2TaOs
Space group I4/mmm (No. 139), 8 atoms in the conventional cell
Cell: a = 4.195 Å, c = 5.379 Å
Ta ×2 at 0.0000 0.0000 0.0000
Be ×4 at 0.5000 0.0000 0.2500
Os ×2 at 0.5000 0.5000 0.0000
Volume 47.3 Å³ per formula unit, formation energy -0.102 eV/atom

---

### BeP2
Space group C2/c (No. 15), 48 atoms in the conventional cell
Cell: a = 9.992 Å, b = 9.992 Å, c = 7.892 Å, β = 108.41 °
Be ×8 at 0.1703 0.9395 0.9269
Be ×8 at 0.4162 0.1864 0.9230
P ×4 at 0.5000 0.4424 0.2500
P ×8 at 0.7538 0.1878 0.2465
P ×4 at 0.5000 0.9329 0.2500
P ×8 at 0.5803 0.3120 0.0791
P ×8 at 0.3340 0.0643 0.0840
Volume 46.7 Å³ per formula unit, formation energy -0.431 eV/atom

---

### BeRu2P
Space group I4mm (No. 107), 8 atoms in the conventional cell
Cell: a = 2.796 Å, c = 13.000 Å
Be ×2 at 0.5000 0.5000 0.4372
P ×2 at 0.5000 0.5000 0.0261
Ru ×2 at 0.0000 0.0000 0.3338
Ru ×2 at 0.5000 0.5000 0.2028
Volume 50.8 Å³ per formula unit, formation energy 0.182 eV/atom

---

### BeSiP2
Space group I-42d (No. 122), 16 atoms in the conventional cell
Cell: a = 5.092 Å, c = 10.148 Å
Be ×4 at 0.0000 0.0000 0.5000
Si ×4 at 0.5000 0.5000 0.5000
P ×8 at 0.2500 0.7645 0.3750
Volume 65.8 Å³ per formula unit, formation energy -0.479 eV/atom